# Solid-state reactions, energies at 0 K (calculated, machine-learned potential)

8 CeO2 + Yb2O3 = Yb2Ce8O19   1.18 ± 0.5 eV
CaTe + Dy2Te3 = CaDy2Te4   0.10 ± 0.2 eV
2 BiF3 + 3 PbF2 = Pb3Bi2F12   0.49 ± 0.12 eV
2 NbCl5 + KCl = KNb2Cl11   -0.26 ± 0.1 eV
GaN + 2 Ca3N2 = Ca6GaN5   -0.69 ± 0.4 eV
2 SnF2 + TlF = TlSn2F5   -0.13 ± 0.06 eV
2 Na2Se + SiSe2 = Na4SiSe4   -1.05 ± 0.3 eV
Rb2O + Cs2O = 2 CsRbO   0.26 ± 0.1 eV
2 BaCl2 + TbCl3 = Ba2TbCl7   -0.21 ± 0.07 eV
SbCl5 + RbCl = RbSbCl6   -0.88 ± 0.06 eV

---

# Mixtures of solids and their lowest-energy products at 0 K

10 Ce2O3 + 15 Pt -> 2 Ce5O9 + Ce7O12 + 3 CePt5
Formation energies (eV): Ce2O3 -18.759; Pt 0.000; Ce5O9 -53.185; Ce7O12 -71.964; CePt5 -4.262.
ΔE = 2×(-53.185) + 1×(-71.964) + 3×(-4.262) − 10×(-18.759) − 15×(0.000) ≈ -3.53 ± 0.8 eV

Au2O3 + 6 Na -> 2 Au + 3 Na2O
Formation energies (eV): Au2O3 -0.32; Na 0.00; Au 0.00; Na2O -4.29.
ΔE = 2×(0.00) + 3×(-4.29) − 1×(-0.32) − 6×(0.00) = -12.55 ± 0.2 eV

---

# Median bond lengths in relaxed crystals

Ce(IV)–O: neighbours 6; average length, median 2.23 Å; average length, middle 80% 2.21–2.25 Å; crystals 48; example BaCeO3. Ce(IV)–O: neighbours 7; average length, median 2.28 Å; average length, middle 80% 2.25–2.33 Å; crystals 9; example Ce3Y4O12. Ce(IV)–O: neighbours 8; average length, median 2.33 Å; average length, middle 80% 2.30–2.37 Å; crystals 47; example Ce4Y2O11.